## Crystal structures (calculated, ±0.07 eV/atom)

TbNiGe
Space group C2/m (No. 12), 12 atoms in the conventional cell
Cell: a = 10.142 Å, b = 4.126 Å, c = 6.870 Å, β = 131.88 °
Tb ×4 at 0.4487 0.0000 0.1890; neighbours 6 Ni at 2.93–3.21 Å, 6 Ge at 2.97–3.16 Å, 6 Tb at 3.38–4.13 Å
Ni ×4 at 0.1703 0.0000 0.2270; neighbours 3 Ge at 2.39–2.59 Å, 1 Ni at 2.70 Å, 6 Tb at 2.93–3.21 Å
Ge ×4 at 0.3309 0.5000 0.3971; neighbours 3 Ni at 2.39–2.59 Å, 1 Ge at 2.70 Å, 6 Tb at 2.97–3.16 Å
Volume 53.5 Å³ per formula unit, formation energy -0.771 eV/atom

---

Tb4Ni3Ge8
Space group Pmm2 (No. 25), 15 atoms in the conventional cell
Cell: a = 4.037 Å, b = 4.071 Å, c = 16.523 Å
Tb ×1 at 0.0000 0.5000 0.1082; neighbours 10 Ge at 3.04–3.20 Å, 4 Ni at 3.14 Å, 6 Tb at 4.04–4.07 Å
Tb ×1 at 0.0000 0.0000 0.6028; neighbours 10 Ge at 3.07–3.34 Å, 5 Ni at 3.11–3.63 Å, 6 Tb at 4.04–4.07 Å
Tb ×1 at 0.5000 0.0000 0.3899; neighbours 10 Ge at 2.97–3.16 Å, 1 Ni at 3.37 Å, 6 Tb at 4.04–4.07 Å
Tb ×1 at 0.5000 0.5000 0.8940; neighbours 10 Ge at 3.07–3.25 Å, 5 Ni at 3.10–3.61 Å, 6 Tb at 4.04–4.07 Å
Ni ×1 at 0.0000 0.0000 0.8224; neighbours 5 Ge at 2.28–2.37 Å, 5 Tb at 3.10–3.63 Å
Ni ×1 at 0.5000 0.0000 0.1860; neighbours 5 Ge at 2.29–2.36 Å, 5 Tb at 3.14–3.37 Å
Ni ×1 at 0.5000 0.5000 0.6755; neighbours 5 Ge at 2.30–2.37 Å, 5 Tb at 3.11–3.61 Å
Ge ×1 at 0.0000 0.5000 0.4429; neighbours 2 Ge at 2.54 Å, 6 Tb at 3.00–3.34 Å
Ge ×1 at 0.0000 0.0000 0.9604; neighbours 1 Ni at 2.28 Å, 2 Ge at 2.48 Å, 6 Tb at 3.07–3.18 Å
Ge ×1 at 0.5000 0.0000 0.0475; neighbours 1 Ni at 2.29 Å, 2 Ge at 2.48 Å, 6 Tb at 3.04–3.25 Å
Ge ×1 at 0.5000 0.5000 0.5365; neighbours 1 Ni at 2.30 Å, 2 Ge at 2.54 Å, 6 Tb at 3.07–3.16 Å
Ge ×1 at 0.0000 0.0000 0.2577; neighbours 2 Ni at 2.34 Å, 4 Ge at 2.87 Å, 4 Tb at 2.97–3.20 Å
Ge ×1 at 0.0000 0.5000 0.7488; neighbours 4 Ni at 2.35–2.37 Å, 4 Ge at 2.87 Å, 4 Tb at 3.13–3.16 Å
Ge ×1 at 0.5000 0.5000 0.2585; neighbours 2 Ni at 2.36 Å, 4 Ge at 2.87 Å, 4 Tb at 2.98–3.20 Å
Ge ×1 at 0.5000 0.0000 0.7485; neighbours 4 Ni at 2.36 Å, 4 Ge at 2.87 Å, 4 Tb at 3.14 Å
Volume 271.6 Å³ per formula unit, formation energy -0.779 eV/atom

---

TbNiGe
Space group Pnma (No. 62), 12 atoms in the conventional cell
Cell: a = 6.919 Å, b = 4.233 Å, c = 7.222 Å
Tb ×4 at 0.9917 0.2500 0.2062; neighbours 6 Ni at 2.90–3.18 Å, 6 Ge at 2.95–3.06 Å, 8 Tb at 3.52–4.74 Å
Ni ×4 at 0.3094 0.7500 0.0812; neighbours 4 Ge at 2.45–2.68 Å, 6 Tb at 2.90–3.18 Å
Ge ×4 at 0.6971 0.7500 0.0892; neighbours 4 Ni at 2.45–2.68 Å, 6 Tb at 2.95–3.06 Å
Volume 52.9 Å³ per formula unit, formation energy -0.870 eV/atom

---

ThNiGe2
Space group Cmcm (No. 63), 16 atoms in the conventional cell
Cell: a = 4.195 Å, b = 16.523 Å, c = 4.226 Å
Th ×4 at 0.0000 0.8932 0.2500; neighbours 10 Ge at 3.17–3.22 Å, 5 Ni at 3.22–3.51 Å, 6 Th at 4.11–4.23 Å
Ni ×4 at 0.0000 0.6810 0.2500; neighbours 5 Ge at 2.32–2.40 Å, 5 Th at 3.22–3.51 Å
Ge ×4 at 0.0000 0.5407 0.2500; neighbours 1 Ni at 2.32 Å, 2 Ge at 2.50 Å, 6 Th at 3.17–3.22 Å
Ge ×4 at 0.5000 0.7497 0.2500; neighbours 4 Ni at 2.39–2.40 Å, 4 Th at 3.17 Å
Volume 73.2 Å³ per formula unit, formation energy -0.817 eV/atom

---

ThNi2Ge2
Space group I4/mmm (No. 139), 10 atoms in the conventional cell
Cell: a = 4.131 Å, c = 9.719 Å
Th ×2 at 0.0000 0.0000 0.0000; neighbours 10 Ge at 3.19–3.59 Å, 8 Ni at 3.19 Å, 4 Th at 4.13 Å
Ni ×4 at 0.5000 0.0000 0.2500; neighbours 4 Ge at 2.37 Å, 4 Ni at 2.92 Å, 4 Th at 3.19 Å
Ge ×4 at 0.5000 0.5000 0.1310; neighbours 4 Ni at 2.37 Å, 1 Ge at 2.55 Å, 5 Th at 3.19–3.59 Å
Volume 82.9 Å³ per formula unit, formation energy -0.809 eV/atom
Same arrangement of atoms: CeCo2Ge2, ThRu2Si2, ThCo2Ge2, LaPt2Ge2

---

Ti4Ni4Ge7
Space group I4/mmm (No. 139), 60 atoms in the conventional cell
Cell: a = 12.857 Å, c = 5.077 Å
Ti ×8 at 0.1347 0.1347 0.0000; neighbours 7 Ge at 2.56–2.97 Å, 4 Ni at 3.06 Å, 6 Ti at 3.15–3.46 Å
Ti ×8 at 0.8103 0.0000 0.5000; neighbours 7 Ge at 2.60–2.80 Å, 4 Ni at 3.10 Å, 6 Ti at 3.15–3.45 Å
Ni ×16 at 0.6494 0.1494 0.2500; neighbours 6 Ge at 2.39–2.47 Å, 2 Ni at 2.54 Å, 4 Ti at 3.06–3.10 Å
Ge ×8 at 0.5959 0.0000 0.5000; neighbours 4 Ni at 2.40 Å, 1 Ge at 2.47 Å, 1 Ti at 2.76 Å
Ge ×4 at 0.5000 0.5000 0.2507; neighbours 2 Ge at 2.53 Å, 8 Ti at 2.75 Å
Ge ×8 at 0.2982 0.2982 0.0000; neighbours 4 Ni at 2.39 Å, 5 Ti at 2.60–2.97 Å
Ge ×8 at 0.2812 0.0000 0.0000; neighbours 4 Ni at 2.47 Å, 4 Ti at 2.56–2.80 Å
Volume 209.8 Å³ per formula unit, formation energy -0.559 eV/atom
Same arrangement of atoms: Ti4Co4Ge7, Sc4Co4Ge7, Zr4Co4Si7, Zr4Fe4Si7

* * *

## Crystal structures (±0.07 eV per atom)

### TmNiGe2
Space group Immm (No. 71), 32 atoms in the conventional cell
Cell: a = 4.108 Å, b = 8.396 Å, c = 15.685 Å
Tm ×4 at 0.5000 0.5000 0.2038; neighbours 9 Ge at 2.86–3.40 Å, 6 Ni at 3.06–3.14 Å, 4 Tm at 3.78–4.11 Å
Tm ×4 at 0.5000 0.7411 0.0000; neighbours 4 Ni at 3.10 Å, 10 Ge at 3.13–3.24 Å, 6 Tm at 3.78–4.35 Å
Ni ×8 at 0.5000 0.7503 0.3521; neighbours 5 Ge at 2.33–2.56 Å, 5 Tm at 3.06–3.14 Å
Ge ×4 at 0.0000 0.5000 0.0771; neighbours 2 Ni at 2.37 Å, 1 Ge at 2.42 Å, 6 Tm at 2.86–3.13 Å
Ge ×8 at 0.5000 0.8424 0.1969; neighbours 3 Ni at 2.33–2.56 Å, 1 Ge at 2.65 Å, 4 Tm at 2.88–3.20 Å
Ge ×4 at 0.5000 0.5000 0.4205; neighbours 2 Ni at 2.36 Å, 1 Ge at 2.49 Å, 5 Tm at 3.24–3.40 Å
Volume 67.6 Å³ per formula unit, formation energy -3.00 eV per formula unit

---

### Tm2NiGe6
Space group Amm2 (No. 38), 18 atoms in the conventional cell
Cell: a = 3.988 Å, b = 3.933 Å, c = 21.035 Å
Tm ×2 at 0.5000 0.5000 0.7224; neighbours 10 Ge at 2.92–3.11 Å, 6 Tm at 3.93–3.99 Å
Tm ×2 at 0.5000 0.0000 0.8871; neighbours 10 Ge at 3.00–3.31 Å, 4 Ni at 3.04 Å, 6 Tm at 3.93–3.99 Å
Ni ×2 at 0.0000 0.5000 0.9439; neighbours 5 Ge at 2.27–2.33 Å, 4 Tm at 3.04 Å
Ge ×2 at 0.5000 0.0000 0.5015; neighbours 2 Ni at 2.33 Å, 5 Ge at 2.47–2.80 Å, 2 Tm at 3.11 Å
Ge ×2 at 0.5000 0.0000 0.6188; neighbours 5 Ge at 2.47–2.80 Å, 2 Tm at 2.94 Å
Ge ×2 at 0.0000 0.5000 0.5022; neighbours 2 Ni at 2.32 Å, 5 Ge at 2.48–2.80 Å, 2 Tm at 3.14 Å
Ge ×2 at 0.0000 0.5000 0.6199; neighbours 5 Ge at 2.48–2.80 Å, 2 Tm at 2.94 Å
Ge ×2 at 0.0000 0.5000 0.8359; neighbours 1 Ni at 2.27 Å, 2 Ge at 2.52 Å, 6 Tm at 3.00–3.11 Å
Ge ×2 at 0.0000 0.0000 0.7613; neighbours 2 Ge at 2.52 Å, 6 Tm at 2.92–3.31 Å
Volume 165.0 Å³ per formula unit, formation energy -4.95 eV per formula unit

---

### TmNiGe3
Space group Cmmm (No. 65), 20 atoms in the conventional cell
Cell: a = 4.035 Å, b = 21.367 Å, c = 4.017 Å
Tm ×4 at 0.5000 0.3321 0.0000; neighbours 10 Ge at 3.03–3.18 Å, 4 Ni at 3.09 Å, 6 Tm at 4.02–4.05 Å
Ni ×4 at 0.5000 0.1112 0.5000; neighbours 5 Ge at 2.26–2.32 Å, 4 Tm at 3.09 Å
Ge ×4 at 0.5000 0.2170 0.5000; neighbours 1 Ni at 2.26 Å, 2 Ge at 2.46 Å, 6 Tm at 3.03–3.18 Å
Ge ×4 at 0.5000 0.0572 0.0000; neighbours 2 Ni at 2.32 Å, 5 Ge at 2.45–2.85 Å, 2 Tm at 3.11 Å
Ge ×4 at 0.5000 0.4426 0.5000; neighbours 2 Ni at 2.32 Å, 5 Ge at 2.46–2.85 Å, 2 Tm at 3.10 Å
Volume 86.6 Å³ per formula unit, formation energy -3.04 eV per formula unit

---

### Tm3Ni11Ge4
Space group P6_3/mmc (No. 194), 36 atoms in the conventional cell
Cell: a = 8.207 Å, c = 8.485 Å
Tm ×6 at 0.1965 0.3931 0.2500; neighbours 5 Ge at 2.79–3.05 Å, 10 Ni at 2.87–2.98 Å, 2 Tm at 3.37 Å
Ni ×12 at 0.1559 0.3118 0.5942; neighbours 6 Ni at 2.56–2.73 Å, 3 Ge at 2.58 Å, 3 Tm at 2.88–2.98 Å
Ni ×6 at 0.5650 0.1300 0.2500; neighbours 2 Ge at 2.31 Å, 8 Ni at 2.50–2.56 Å, 2 Tm at 2.87 Å
Ni ×4 at 0.3333 0.6667 0.9949; neighbours 3 Ge at 2.37 Å, 6 Ni at 2.53–2.63 Å, 3 Tm at 2.91 Å
Ge ×6 at 0.5000 0.0000 0.0000; neighbours 8 Ni at 2.31–2.58 Å, 4 Tm at 3.05 Å
Ge ×2 at 0.0000 0.0000 0.2500; neighbours 6 Ni at 2.58 Å, 3 Tm at 2.79 Å
Volume 247.4 Å³ per formula unit, formation energy -8.95 eV per formula unit
Same arrangement of atoms: Yb3Cu11Si4, Lu3Ni11Ge4, Y3Ni11Ge4, Dy3Cu11Si4

---

### TmNiGe2
Space group Cmcm (No. 63), 16 atoms in the conventional cell
Cell: a = 3.981 Å, b = 16.963 Å, c = 4.023 Å
Tm ×4 at 0.5000 0.6078 0.7500; neighbours 10 Ge at 3.05–3.22 Å, 5 Ni at 3.05–3.69 Å, 6 Tm at 3.98–4.17 Å
Ni ×4 at 0.5000 0.8250 0.7500; neighbours 5 Ge at 2.26–2.37 Å, 5 Tm at 3.05–3.69 Å
Ge ×4 at 0.5000 0.9585 0.7500; neighbours 1 Ni at 2.26 Å, 2 Ge at 2.46 Å, 6 Tm at 3.05–3.22 Å
Ge ×4 at 0.0000 0.7492 0.7500; neighbours 4 Ni at 2.37 Å, 4 Ge at 2.83 Å, 4 Tm at 3.12–3.15 Å
Volume 67.9 Å³ per formula unit, formation energy -2.94 eV per formula unit

---

### UNi5Ge3
Space group Pnma (No. 62), 36 atoms in the conventional cell
Cell: a = 19.075 Å, b = 3.880 Å, c = 6.708 Å
U ×4 at 0.1455 0.2500 0.6212; neighbours 8 Ge at 2.96–3.81 Å, 12 Ni at 3.04–3.56 Å, 2 U at 3.88 Å
Ni ×4 at 0.8887 0.7500 0.8577; neighbours 5 Ge at 2.36–2.54 Å, 8 Ni at 2.54–3.09 Å, 2 U at 3.28–3.56 Å
Ni ×4 at 0.2915 0.2500 0.4207; neighbours 4 Ge at 2.33–2.38 Å, 5 Ni at 2.61–3.07 Å, 3 U at 3.04–3.09 Å
Ni ×4 at 0.8000 0.2500 0.6909; neighbours 4 Ge at 2.39–2.43 Å, 5 Ni at 2.61–2.81 Å, 3 U at 3.04–3.20 Å
Ni ×4 at 0.9969 0.2500 0.3662; neighbours 4 Ge at 2.34–2.45 Å, 5 Ni at 2.57–2.65 Å, 3 U at 3.31–3.34 Å
Ni ×4 at 0.5145 0.2500 0.6169; neighbours 4 Ge at 2.33–2.38 Å, 7 Ni at 2.54–3.09 Å, 1 U at 3.05 Å
Ge ×4 at 0.2344 0.2500 0.1127; neighbours 7 Ni at 2.34–2.43 Å, 4 U at 3.00–3.81 Å
Ge ×4 at 0.9245 0.2500 0.6487; neighbours 7 Ni at 2.33–2.49 Å, 2 U at 2.97 Å
Ge ×4 at 0.9136 0.2500 0.0912; neighbours 7 Ni at 2.33–2.54 Å, 2 U at 2.96 Å
Volume 124.1 Å³ per formula unit, formation energy -4.42 eV per formula unit